Crystal structures (computed, ±0.05 eV/atom)

### Y5Ge2Sb2
Space group Cmce (No. 64), 36 atoms in the conventional cell
Cell: a = 14.989 Å, b = 7.865 Å, c = 7.884 Å
Y ×16 at 0.6280 0.6627 0.6622; neighbours 3 Ge at 2.92–3.07 Å, 3 Sb at 3.10–3.17 Å, 10 Y at 3.51–4.67 Å
Y ×4 at 0.5000 0.5000 0.0000; neighbours 4 Ge at 3.03–3.05 Å, 2 Sb at 3.06 Å, 8 Y at 3.51 Å
Ge ×8 at 0.0000 0.3593 0.8607; neighbours 8 Y at 2.92–3.07 Å
Sb ×8 at 0.7042 0.5000 0.0000; neighbours 7 Y at 3.06–3.17 Å
Volume 232.3 Å³ per formula unit, formation energy -1.149 eV/atom

---

### Sm3Co8Sn4
Space group P6_3mc (No. 186), 30 atoms in the conventional cell
Cell: a = 8.916 Å, c = 7.487 Å
Sm ×6 at 0.5274 0.4726 0.7836; neighbours 8 Co at 3.12–3.50 Å, 6 Sn at 3.19–3.27 Å, 4 Sm at 3.73–3.84 Å
Co ×2 at 0.3333 0.6667 0.5921; neighbours 4 Sn at 2.51–2.73 Å, 6 Sm at 3.16–3.32 Å
Co ×6 at 0.9031 0.0969 0.7577; neighbours 7 Co at 2.38–2.59 Å, 3 Sn at 2.65 Å, 2 Sm at 3.18 Å
Co ×6 at 0.1590 0.8410 0.9520; neighbours 4 Co at 2.48–2.59 Å, 4 Sn at 2.69–2.81 Å, 4 Sm at 3.12–3.50 Å
Co ×2 at 0.0000 0.0000 0.0054; neighbours 9 Co at 2.38–2.49 Å, 3 Sn at 2.69 Å
Sn ×2 at 0.3333 0.6667 0.9571; neighbours 4 Co at 2.69–2.73 Å, 6 Sm at 3.26 Å
Sn ×6 at 0.1707 0.8293 0.5769; neighbours 8 Co at 2.51–2.81 Å, 4 Sm at 3.19–3.22 Å
Volume 257.7 Å³ per formula unit, formation energy -0.387 eV/atom

---

### Na2Ca5N4
Space group P4/ncc (No. 130), 44 atoms in the conventional cell, origin choice 2
Cell: a = 7.872 Å, c = 14.899 Å
Na ×8 at 0.0940 0.9060 0.2500; neighbours 2 N at 2.37 Å
Ca ×4 at 0.7500 0.7500 0.3933; neighbours 4 N at 2.58 Å
Ca ×16 at 0.1341 0.5786 0.4260; neighbours 4 N at 2.36–2.50 Å
N ×16 at 0.6319 0.0549 0.4064; neighbours 5 Ca at 2.36–2.58 Å, 1 Na at 2.37 Å
Volume 230.8 Å³ per formula unit, formation energy -0.520 eV/atom

---

### NaMgTiPS2O12
Space group Cc (No. 9), 216 atoms in the conventional cell
Cell: a = 14.760 Å, b = 8.515 Å, c = 21.632 Å, β = 90.41 °
Na ×4 at 0.9971 0.9968 0.4965; neighbours 6 O at 2.32–2.48 Å
Na ×4 at 0.6578 0.9930 0.1629; neighbours 6 O at 2.34–2.52 Å
Na ×4 at 0.8359 0.4938 0.8294; neighbours 6 O at 2.31–2.49 Å
Mg ×4 at 0.9987 0.9964 0.3554; neighbours 6 O at 1.91–2.08 Å
Mg ×4 at 0.6679 0.9943 0.0223; neighbours 6 O at 1.92–2.09 Å
Mg ×4 at 0.8381 0.5029 0.6887; neighbours 6 O at 1.92–2.11 Å
Ti ×4 at 0.9995 0.0103 0.6465; neighbours 6 O at 1.81–2.01 Å
Ti ×4 at 0.6677 0.0010 0.3132; neighbours 6 O at 1.83–2.04 Å
Ti ×4 at 0.8372 0.4803 0.9796; neighbours 6 O at 1.77–2.12 Å
P ×4 at 0.5016 0.7957 0.7544; neighbours 4 O at 1.48–1.62 Å
P ×4 at 0.8121 0.8599 0.4211; neighbours 4 O at 1.48–1.59 Å
P ×4 at 0.9811 0.3433 0.0873; neighbours 4 O at 1.48–1.63 Å
S ×4 at 0.8521 0.8606 0.7501; neighbours 4 O at 1.43–1.49 Å
S ×4 at 0.6439 0.3531 0.7505; neighbours 4 O at 1.43–1.50 Å
S ×4 at 0.6722 0.2964 0.4165; neighbours 4 O at 1.43–1.51 Å
S ×4 at 0.5204 0.8606 0.4167; neighbours 4 O at 1.43–1.50 Å
S ×4 at 0.8351 0.7846 0.0843; neighbours 4 O at 1.43–1.50 Å
S ×4 at 0.6866 0.3553 0.0839; neighbours 4 O at 1.43–1.49 Å
O ×4 at 0.5093 0.6825 0.6948; neighbours 1 P at 1.62 Å, 1 Ti at 1.81 Å
O ×4 at 0.8980 0.9195 0.6934; neighbours 1 S at 1.49 Å, 1 Ti at 1.97 Å
O ×4 at 0.5902 0.3869 0.6931; neighbours 1 S at 1.50 Å, 1 Ti at 1.97 Å
O ×4 at 0.9979 0.8046 0.3100; neighbours 1 P at 1.48 Å, 1 Mg at 1.91 Å
O ×4 at 0.5983 0.5930 0.3048; neighbours 1 S at 1.43 Å, 1 Mg at 2.01 Å
O ×4 at 0.9043 0.1069 0.3048; neighbours 1 S at 1.43 Å, 1 Mg at 2.00 Å
O ×4 at 0.6756 0.1970 0.3590; neighbours 1 S at 1.51 Å, 1 Ti at 1.94 Å
O ×4 at 0.5623 0.9243 0.3590; neighbours 1 S at 1.50 Å, 1 Ti at 1.96 Å
O ×4 at 0.7501 0.8999 0.3627; neighbours 1 P at 1.59 Å, 1 Ti at 1.83 Å
O ×4 at 0.6652 0.8008 0.9704; neighbours 1 S at 1.43 Å, 1 Mg at 1.99 Å
O ×4 at 0.7667 0.0882 0.9782; neighbours 1 P at 1.48 Å, 1 Mg at 1.92 Å
O ×4 at 0.5721 0.0985 0.9706; neighbours 1 S at 1.43 Å, 1 Mg at 2.00 Å
O ×4 at 0.8407 0.6856 0.0281; neighbours 1 S at 1.48 Å, 1 Ti at 2.04 Å
O ×4 at 0.7281 0.4152 0.0258; neighbours 1 S at 1.49 Å, 1 Ti at 1.98 Å
O ×4 at 0.9178 0.3855 0.0276; neighbours 1 P at 1.63 Å, 1 Ti at 1.77 Å
O ×4 at 0.8313 0.3065 0.6400; neighbours 1 S at 1.43 Å, 1 Mg at 1.98 Å
O ×4 at 0.9356 0.5944 0.6427; neighbours 1 P at 1.48 Å, 1 Mg at 1.92 Å
O ×4 at 0.7381 0.5987 0.6373; neighbours 1 S at 1.43 Å, 1 Mg at 2.01 Å
O ×4 at 0.9204 0.1197 0.5843; neighbours 1 S at 1.50 Å, 1 Ti at 2.00 Å, 1 Na at 2.45 Å
O ×4 at 0.9831 0.8377 0.5869; neighbours 1 P at 1.54 Å, 1 Ti at 1.97 Å, 1 Na at 2.39 Å
O ×4 at 0.5955 0.5680 0.5851; neighbours 1 S at 1.49 Å, 1 Ti at 2.01 Å, 1 Na at 2.47 Å
O ×4 at 0.5964 0.4043 0.4135; neighbours 1 S at 1.45 Å, 1 Mg at 2.06 Å, 1 Na at 2.46 Å
O ×4 at 0.5097 0.6923 0.4121; neighbours 1 S at 1.44 Å, 1 Mg at 2.08 Å, 1 Na at 2.48 Å
O ×4 at 0.9051 0.9250 0.4140; neighbours 1 P at 1.49 Å, 1 Mg at 1.98 Å, 1 Na at 2.32 Å
O ×4 at 0.5908 0.1075 0.2531; neighbours 1 P at 1.55 Å, 1 Ti at 1.94 Å, 1 Na at 2.40 Å
O ×4 at 0.6510 0.8215 0.2520; neighbours 1 S at 1.49 Å, 1 Ti at 2.04 Å, 1 Na at 2.42 Å
O ×4 at 0.7643 0.0529 0.2512; neighbours 1 S at 1.49 Å, 1 Ti at 2.01 Å, 1 Na at 2.52 Å
O ×4 at 0.7581 0.8898 0.0815; neighbours 1 S at 1.45 Å, 1 Mg at 2.05 Å, 1 Na at 2.47 Å
O ×4 at 0.6744 0.1868 0.0820; neighbours 1 S at 1.45 Å, 1 Mg at 2.09 Å, 1 Na at 2.42 Å
O ×4 at 0.5730 0.9107 0.0773; neighbours 1 P at 1.49 Å, 1 Mg at 1.98 Å, 1 Na at 2.34 Å
O ×4 at 0.7581 0.6145 0.9166; neighbours 1 S at 1.48 Å, 1 Ti at 2.12 Å, 1 Na at 2.44 Å
O ×4 at 0.8164 0.3250 0.9201; neighbours 1 P at 1.58 Å, 1 Ti at 1.87 Å, 1 Na at 2.45 Å
O ×4 at 0.9296 0.5635 0.9187; neighbours 1 S at 1.49 Å, 1 Ti at 2.03 Å, 1 Na at 2.44 Å
O ×4 at 0.9211 0.4009 0.7481; neighbours 1 P at 1.49 Å, 1 Mg at 1.97 Å, 1 Na at 2.31 Å
O ×4 at 0.8333 0.6943 0.7457; neighbours 1 S at 1.45 Å, 1 Mg at 2.05 Å, 1 Na at 2.49 Å
O ×4 at 0.7334 0.4212 0.7462; neighbours 1 S at 1.45 Å, 1 Mg at 2.11 Å, 1 Na at 2.42 Å
Volume 226.5 Å³ per formula unit, formation energy -2.344 eV/atom